Relaxed crystal structure (computed, ±0.03 eV/atom)

CrN2O4
Space group P1 (No. 1), 14 atoms in the conventional cell
Cell: a = 5.653 Å, b = 6.396 Å, c = 6.910 Å, α = 88.61 °, β = 75.60 °, γ = 66.55 °
Cr ×1 at 0.7067 0.9029 0.9843; neighbours 3 O at 1.59–1.87 Å, 1 N at 1.72 Å
Cr ×1 at 0.2186 0.9002 0.8826; neighbours 3 O at 1.58–1.76 Å, 1 N at 2.06 Å
N ×1 at 0.1317 0.5803 0.3052; neighbours 1 O at 1.14 Å
N ×1 at 0.9158 0.6797 0.8071; neighbours 1 O at 1.18 Å, 1 Cr at 1.72 Å
N ×1 at 0.2267 0.8792 0.5841; neighbours 1 O at 1.16 Å, 1 Cr at 2.06 Å
N ×1 at 0.6019 0.2006 0.4491; neighbours 1 O at 1.14 Å
O ×1 at 0.1680 0.3966 0.2643; neighbours 1 N at 1.14 Å
O ×1 at 0.0247 0.4877 0.7410; neighbours 1 N at 1.18 Å
O ×1 at 0.5864 0.3835 0.4585; neighbours 1 N at 1.14 Å
O ×1 at 0.1331 0.0563 0.5240; neighbours 1 N at 1.16 Å
O ×1 at 0.8963 0.0538 0.0398; neighbours 2 Cr at 1.76–1.81 Å
O ×1 at 0.6013 0.7963 0.1793; neighbours 1 Cr at 1.59 Å
O ×1 at 0.3650 0.6392 0.9151; neighbours 1 Cr at 1.58 Å
O ×1 at 0.4238 0.0437 0.8657; neighbours 2 Cr at 1.73–1.87 Å
Volume 110.6 Å³ per formula unit, formation energy -0.404 eV/atom